Relaxed crystal structure (calculated, ±5 kJ/mol per atom)

### Ga3Sn3N5
Space group P-1 (No. 2), 22 atoms in the conventional cell
Cell: a = 5.944 Å, b = 6.769 Å, c = 8.705 Å, α = 103.77 °, β = 98.67 °, γ = 93.32 °
Ga ×2 at 0.8915 0.3042 0.9630; neighbours 4 N at 1.94–2.00 Å
Ga ×2 at 0.6916 0.9866 0.6089; neighbours 4 N at 1.93–2.10 Å
Ga ×2 at 0.1384 0.9129 0.7237; neighbours 4 N at 1.92–2.02 Å
Sn ×2 at 0.7233 0.4964 0.6442; neighbours 2 N at 2.13–2.28 Å
Sn ×2 at 0.6108 0.8258 0.8876; neighbours 3 N at 2.17–2.20 Å
Sn ×2 at 0.7818 0.6687 0.3167; neighbours 3 N at 2.17–2.22 Å
N ×2 at 0.9473 0.1517 0.7564; neighbours 3 Ga at 1.93–2.02 Å, 1 Sn at 2.22 Å
N ×2 at 0.8919 0.7396 0.5752; neighbours 2 Ga at 1.92–2.10 Å, 2 Sn at 2.13–2.17 Å
N ×2 at 0.8058 0.5693 0.9178; neighbours 2 Ga at 1.97–2.00 Å, 2 Sn at 2.19–2.28 Å
N ×2 at 0.3692 0.0356 0.6270; neighbours 3 Ga at 1.96–2.00 Å, 1 Sn at 2.22 Å
N ×2 at 0.2706 0.8795 0.9377; neighbours 2 Ga at 1.96–1.98 Å, 2 Sn at 2.17–2.20 Å
Volume 167.3 Å³ per formula unit, formation energy 45 kJ/mol